Isostructural Rb2AgL3, L = Cl, Br and I, Pnma (No. 62) (calculated, machine-learned potential, ±0.03 eV/atom)

Rb2AgCl3: a 9.094 Å; b 4.427 Å; c 17.591 Å; volume per formula unit 177.0 Å³; L–Ag distance 2.57 Å; energy of formation -1.736 eV/atom. Rb2AgBr3: a 9.503 Å; b 4.598 Å; c 18.451 Å; volume per formula unit 201.5 Å³; L–Ag distance 2.68 Å; energy of formation -1.517 eV/atom. Rb2AgI3: a 10.129 Å; b 4.837 Å; c 19.722 Å; volume per formula unit 241.6 Å³; L–Ag distance 2.82 Å; energy of formation -1.276 eV/atom.